Relaxed crystal structures (computed, ±5 kJ/mol per atom)

### LiNiPO4
Space group P4_322 (No. 95), 28 atoms in the conventional cell
Cell: a = 5.567 Å, c = 7.864 Å
Li ×4 at 0.0000 0.2275 0.0000; neighbours 6 O at 2.00–2.15 Å
Ni ×4 at 0.2379 0.5000 0.2500; neighbours 6 O at 2.02–2.08 Å
P ×4 at 0.2531 0.2531 0.6250; neighbours 4 O at 1.54–1.56 Å
O ×8 at 0.9722 0.2533 0.2621; neighbours 1 P at 1.54 Å, 2 Li at 2.00–2.07 Å, 1 Ni at 2.02 Å
O ×8 at 0.2539 0.5179 0.9897; neighbours 1 P at 1.56 Å, 2 Ni at 2.05–2.08 Å, 1 Li at 2.15 Å
Volume 60.9 Å³ per formula unit, formation energy -1518 kJ/mol
Same arrangement of atoms: LiAlVO4, LiFePO4, LiVSiO4, LiNiNbO4

### Sr2PrGeO6
Space group Pn-3 (No. 201), 40 atoms in the conventional cell, origin choice 2
Cell: a = 8.087 Å
Sr ×2 at 0.2500 0.2500 0.2500; neighbours 12 O at 2.86 Å
Sr ×6 at 0.7500 0.7500 0.2500; neighbours 12 O at 2.61–3.11 Å
Pr ×4 at 0.0000 0.0000 0.0000; neighbours 6 O at 2.18 Å
Ge ×4 at 0.5000 0.5000 0.5000; neighbours 6 O at 1.90 Å
O ×24 at 0.9790 0.0231 0.2675; neighbours 1 Ge at 1.90 Å, 1 Pr at 2.18 Å, 4 Sr at 2.61–3.11 Å
Volume 132.2 Å³ per formula unit, formation energy -2816 kJ/mol
Same arrangement of atoms: Ba2CeZrO6, Ba2TbCeO6, Sr2TbSnO6, Ba2YBiO6

### PrAu2Bi
Space group Fm-3m (No. 225), 16 atoms in the conventional cell
Cell: a = 7.187 Å
Pr ×4 at 0.0000 0.0000 0.0000; neighbours 8 Au at 3.11 Å, 6 Bi at 3.59 Å
Bi ×4 at 0.0000 0.0000 0.5000; neighbours 8 Au at 3.11 Å, 6 Pr at 3.59 Å
Au ×8 at 0.2500 0.2500 0.7500; neighbours 4 Bi at 3.11 Å, 4 Pr at 3.11 Å
Volume 92.8 Å³ per formula unit, formation energy -231 kJ/mol
Same arrangement of atoms: CeErIn2, CuV2Br, BaHg2Sn, GdErHg2